Relaxed crystal structures (computed, machine-learned potential, ±0.05 eV per atom)

Na2Li2NiH24P6O30
Space group P1 (No. 1), 130 atoms in the conventional cell
Cell: a = 10.137 Å, b = 10.159 Å, c = 14.734 Å, α = 109.13 °, β = 90.10 °, γ = 119.88 °
Na: neighbours 6 O at 2.27–2.51 Å
Li: neighbours 4 O at 1.91–1.97 Å
Ni: neighbours 6 O at 2.05–2.07 Å
P: neighbours 4 O at 1.48–1.62 Å
H: neighbours 1 O at 0.96–0.99 Å
O: neighbours 0 to 2 P at 1.48–1.62 Å, 0 to 1 Li at 1.91–1.97 Å, 0 to 2 H at 0.96–0.99 Å, 0 to 1 Na at 2.27–2.51 Å, 0 to 1 Ni at 2.05–2.07 Å
Volume 608.8 Å³ per formula unit, formation energy −112.06 eV per formula unit

---

Pt3In2
Space group P6_3/mmc (No. 194), 20 atoms in the conventional cell
Cell: a = 5.553 Å, c = 13.633 Å
In ×2 at 0.0000 0.0000 0.2500; neighbours 6 Pt at 2.71 Å, 3 In at 3.21 Å
In ×2 at 0.3333 0.6667 0.2500; neighbours 6 Pt at 2.72 Å, 3 In at 3.21 Å
In ×4 at 0.3333 0.6667 0.9137; neighbours 9 Pt at 2.78–2.88 Å
Pt ×12 at 0.1660 0.3320 0.0891; neighbours 5 In at 2.71–2.88 Å, 6 Pt at 2.77–2.91 Å
Volume 91.0 Å³ per formula unit, formation energy −2.60 eV per formula unit

### Ag6Si2O7
Space group C2/m (No. 12), 90 atoms in the conventional cell
Cell: a = 12.760 Å, b = 9.710 Å, c = 10.623 Å, β = 106.46 °
Si ×4 at 0.8942 0.0000 0.3720; neighbours 4 O at 1.61–1.64 Å
Si ×4 at 0.8007 0.0000 0.8807; neighbours 4 O at 1.63–1.66 Å
Si ×4 at 0.3451 0.0000 0.6274; neighbours 4 O at 1.63–1.66 Å
Ag ×8 at 0.5825 0.1435 0.6391; neighbours 4 O at 2.27–2.48 Å
Ag ×8 at 0.2766 0.1702 0.8811; neighbours 4 O at 2.23–2.44 Å
Ag ×4 at 0.5392 0.0000 0.8699; neighbours 2 O at 2.03 Å
Ag ×8 at 0.8174 0.1759 0.6303; neighbours 3 O at 2.18–2.64 Å
Ag ×8 at 0.5116 0.3467 0.8453; neighbours 3 O at 2.13–2.45 Å
O ×4 at 0.2511 0.0000 0.2813; neighbours 1 Si at 1.66 Å, 4 Ag at 2.24–2.48 Å
O ×8 at 0.3890 0.8610 0.5736; neighbours 1 Si at 1.63 Å, 3 Ag at 2.18–2.39 Å
O ×4 at 0.6264 0.0000 0.2135; neighbours 1 Si at 1.63 Å, 3 Ag at 2.05–2.44 Å
O ×8 at 0.3754 0.3624 0.9265; neighbours 1 Si at 1.63 Å, 3 Ag at 2.15–2.45 Å
O ×8 at 0.3885 0.6369 0.2844; neighbours 1 Si at 1.61 Å, 3 Ag at 2.13–2.35 Å
O ×4 at 0.2963 0.0000 0.0471; neighbours 1 Si at 1.63 Å, 3 Ag at 2.03–2.38 Å
O ×4 at 0.7900 0.0000 0.4340; neighbours 2 Si at 1.64–1.66 Å, 2 Ag at 2.64 Å
O ×2 at 0.5000 0.5000 0.5000; neighbours 2 Si at 1.62 Å
Volume 210.4 Å³ per formula unit, formation energy -20.15 eV per formula unit

---

### H8PN3O2
Space group P2_1/c (No. 14), 56 atoms in the conventional cell
Cell: a = 6.873 Å, b = 8.303 Å, c = 9.010 Å, β = 111.84 °
P ×4 at 0.7999 0.6643 0.0767; neighbours 2 O at 1.50–1.52 Å, 2 N at 1.66 Å
H ×4 at 0.6200 0.4934 0.1764; neighbours 1 N at 1.02 Å
H ×4 at 0.1269 0.5608 0.7614; neighbours 1 N at 1.01 Å
H ×4 at 0.7911 0.4773 0.8898; neighbours 1 N at 1.02 Å
H ×4 at 0.6942 0.6512 0.8042; neighbours 1 N at 1.02 Å
H ×4 at 0.1667 0.6618 0.3418; neighbours 1 N at 1.03 Å
H ×4 at 0.3960 0.6735 0.5016; neighbours 1 N at 1.04 Å
H ×4 at 0.2529 0.5072 0.4684; neighbours 1 N at 1.03 Å
H ×4 at 0.1620 0.6791 0.5263; neighbours 1 N at 1.03 Å
N ×4 at 0.7705 0.5323 0.2049; neighbours 2 H at 1.01 Å, 1 P at 1.66 Å
N ×4 at 0.7079 0.5767 0.8973; neighbours 2 H at 1.02 Å, 1 P at 1.67 Å
N ×4 at 0.2429 0.6311 0.4607; neighbours 4 H at 1.03 Å
O ×4 at 0.6624 0.6924 0.5680; neighbours 1 P at 1.50 Å
O ×4 at 0.0325 0.7019 0.1344; neighbours 1 P at 1.52 Å
Volume 119.3 Å³ per formula unit, formation energy -11.19 eV per formula unit

---

### Al2W3O12
Space group P2_1/c (No. 14), 68 atoms in the conventional cell
Cell: a = 9.061 Å, b = 9.134 Å, c = 15.506 Å, β = 125.74 °
Al ×4 at 0.8702 0.5342 0.6198; neighbours 6 O at 1.86–1.90 Å
Al ×4 at 0.6302 0.5343 0.8800; neighbours 6 O at 1.86–1.91 Å
W ×4 at 0.0247 0.7501 0.0004; neighbours 4 O at 1.76 Å
W ×4 at 0.7479 0.8812 0.6445; neighbours 4 O at 1.77 Å
W ×4 at 0.4590 0.8813 0.8556; neighbours 4 O at 1.77 Å
O ×4 at 0.0682 0.8810 0.9341; neighbours 1 W at 1.77 Å, 1 Al at 1.87 Å
O ×4 at 0.2021 0.6202 0.0657; neighbours 1 W at 1.76 Å, 1 Al at 1.87 Å
O ×4 at 0.0066 0.8360 0.0963; neighbours 1 W at 1.77 Å, 1 Al at 1.90 Å
O ×4 at 0.8156 0.6628 0.9053; neighbours 1 W at 1.77 Å, 1 Al at 1.89 Å
O ×4 at 0.8066 0.6933 0.6695; neighbours 1 W at 1.77 Å, 1 Al at 1.89 Å
O ×4 at 0.5510 0.9083 0.6410; neighbours 1 W at 1.77 Å, 1 Al at 1.87 Å
O ×4 at 0.7007 0.9279 0.5202; neighbours 1 W at 1.77 Å, 1 Al at 1.91 Å
O ×4 at 0.9275 0.9928 0.7436; neighbours 1 W at 1.77 Å, 1 Al at 1.86 Å
O ×4 at 0.2714 0.9075 0.8614; neighbours 1 W at 1.77 Å, 1 Al at 1.87 Å
O ×4 at 0.4373 0.9938 0.7560; neighbours 1 W at 1.77 Å, 1 Al at 1.86 Å
O ×4 at 0.6622 0.9276 0.9792; neighbours 1 W at 1.77 Å, 1 Al at 1.90 Å
O ×4 at 0.4679 0.6938 0.8298; neighbours 1 W at 1.77 Å, 1 Al at 1.89 Å
Volume 260.4 Å³ per formula unit, formation energy -43.22 eV per formula unit

---

### Y3Rh2Si3
Space group Cmcm (No. 63), 32 atoms in the conventional cell
Cell: a = 4.155 Å, b = 10.578 Å, c = 13.662 Å
Y ×8 at 0.0000 0.0791 0.8857; neighbours 7 Si at 2.93–3.44 Å, 4 Rh at 3.02–3.14 Å, 7 Y at 3.47–4.15 Å
Y ×4 at 0.0000 0.3568 0.7500; neighbours 5 Si at 2.90–3.25 Å, 4 Rh at 3.20 Å, 8 Y at 3.47–4.15 Å
Si ×8 at 0.0000 0.3890 0.9609; neighbours 3 Rh at 2.41–2.47 Å, 1 Si at 2.58 Å, 6 Y at 2.90–3.44 Å
Si ×4 at 0.5000 0.1638 0.7500; neighbours 2 Rh at 2.65 Å, 7 Y at 2.91–3.25 Å
Rh ×8 at 0.0000 0.2140 0.4198; neighbours 4 Si at 2.41–2.65 Å, 6 Y at 3.02–3.20 Å, 2 Rh at 3.11 Å
Volume 150.1 Å³ per formula unit, formation energy -8.33 eV per formula unit

---

### Mo4Mn7Si8
Space group Pnma (No. 62), 76 atoms in the conventional cell
Cell: a = 12.838 Å, b = 4.848 Å, c = 15.402 Å
Mn ×4 at 0.8103 0.7500 0.2490; neighbours 6 Si at 2.33–2.59 Å, 5 Mn at 2.70–2.86 Å, 3 Mo at 3.00–3.05 Å
Mn ×8 at 0.8646 0.4919 0.6774; neighbours 5 Mn at 2.35–2.95 Å, 5 Si at 2.37–2.43 Å, 3 Mo at 2.91–3.05 Å
Mn ×4 at 0.6338 0.7500 0.3449; neighbours 6 Si at 2.31–2.58 Å, 5 Mn at 2.70–2.83 Å, 3 Mo at 2.99–3.14 Å
Mn ×8 at 0.5605 0.5020 0.6203; neighbours 4 Mn at 2.40–2.86 Å, 6 Si at 2.44–2.53 Å, 4 Mo at 2.93–3.06 Å
Mn ×4 at 0.6252 0.7500 0.0016; neighbours 6 Si at 2.44–2.77 Å, 7 Mo at 2.62–3.16 Å, 2 Mn at 2.95 Å
Si ×4 at 0.5532 0.7500 0.4826; neighbours 5 Mn at 2.36–2.48 Å, 4 Mo at 2.57–2.66 Å
Si ×4 at 0.9129 0.7500 0.8035; neighbours 6 Mn at 2.39–2.58 Å, 2 Mo at 2.46–2.57 Å
Si ×4 at 0.7728 0.7500 0.1012; neighbours 6 Mn at 2.33–2.48 Å, 3 Mo at 2.50–2.70 Å
Si ×4 at 0.9464 0.7500 0.5658; neighbours 5 Mn at 2.37–2.77 Å, 5 Mo at 2.45–2.78 Å
Si ×4 at 0.9945 0.7500 0.2498; neighbours 6 Mn at 2.31–2.44 Å, 3 Mo at 2.48–2.68 Å
Si ×8 at 0.7178 0.5035 0.8785; neighbours 3 Mn at 2.33–2.54 Å, 2 Si at 2.39–2.46 Å, 4 Mo at 2.55–2.61 Å
Si ×4 at 0.7082 0.7500 0.6923; neighbours 6 Mn at 2.38–2.59 Å, 2 Mo at 2.47–2.62 Å
Mo ×4 at 0.5680 0.7500 0.8022; neighbours 7 Si at 2.47–2.68 Å, 7 Mn at 2.91–3.16 Å, 2 Mo at 2.92 Å
Mo ×4 at 0.8659 0.7500 0.9583; neighbours 7 Si at 2.46–2.66 Å, 7 Mn at 2.93–3.16 Å, 2 Mo at 3.01 Å
Mo ×4 at 0.7478 0.7500 0.5253; neighbours 7 Si at 2.58–2.70 Å, 7 Mn at 2.94–3.14 Å, 3 Mo at 3.01–3.21 Å
Mo ×4 at 0.9535 0.7500 0.4069; neighbours 6 Si at 2.45–2.78 Å, 6 Mn at 2.62–3.05 Å, 3 Mo at 2.92–3.21 Å
Volume 239.6 Å³ per formula unit, formation energy -7.20 eV per formula unit

---

### RuSi4P4
Space group P1 (No. 1), 9 atoms in the conventional cell
Cell: a = 4.926 Å, b = 5.619 Å, c = 6.151 Å, α = 85.58 °, β = 68.28 °, γ = 70.72 °
Si ×1 at 0.6707 0.7760 0.2261; neighbours 3 P at 2.30 Å, 1 Ru at 2.35 Å
Si ×1 at 0.2380 0.3440 0.4317; neighbours 4 P at 2.21–2.26 Å
Si ×1 at 0.3579 0.5946 0.8811; neighbours 3 P at 2.29 Å, 1 Ru at 2.34 Å
Si ×1 at 0.8441 0.9724 0.6899; neighbours 3 P at 2.26–2.31 Å, 1 Ru at 2.33 Å
P ×1 at 0.1599 0.0156 0.3188; neighbours 3 Si at 2.21–2.30 Å, 1 Ru at 2.39 Å
P ×1 at 0.6222 0.4116 0.1219; neighbours 3 Si at 2.25–2.30 Å, 1 Ru at 2.41 Å
P ×1 at 0.7660 0.6418 0.5638; neighbours 4 Si at 2.26–2.31 Å
P ×1 at 0.3412 0.2269 0.7587; neighbours 3 Si at 2.25–2.31 Å, 1 Ru at 2.44 Å
Ru ×1 at 0.9999 0.9989 0.9994; neighbours 3 Si at 2.33–2.35 Å, 3 P at 2.39–2.44 Å
Volume 149.1 Å³ per formula unit, formation energy -3.60 eV per formula unit

---

### NdH4C3O8
Space group P2_12_12_1 (No. 19), 128 atoms in the conventional cell
Cell: a = 8.561 Å, b = 9.455 Å, c = 16.542 Å
Nd ×4 at 0.3713 0.2461 0.3570; neighbours 9 O at 2.38–2.64 Å
Nd ×4 at 0.1303 0.2390 0.1346; neighbours 9 O at 2.43–2.56 Å
H ×4 at 0.3592 0.4088 0.5181; neighbours 1 O at 0.97 Å
H ×4 at 0.6253 0.4198 0.2898; neighbours 1 O at 0.97 Å
H ×4 at 0.4798 0.1057 0.1269; neighbours 1 O at 0.97 Å
H ×4 at 0.4075 0.1154 0.0416; neighbours 1 O at 0.98 Å
H ×4 at 0.1562 0.0914 0.9755; neighbours 1 O at 0.98 Å
H ×4 at 0.1950 0.2449 0.9513; neighbours 1 O at 0.97 Å
H ×4 at 0.7198 0.3657 0.3632; neighbours 1 O at 0.97 Å
H ×4 at 0.4697 0.2773 0.5358; neighbours 1 O at 0.98 Å
C ×4 at 0.6343 0.0054 0.3990; neighbours 2 O at 1.24 Å, 1 C at 1.54 Å
C ×4 at 0.5816 0.9581 0.3139; neighbours 2 O at 1.25–1.27 Å, 1 C at 1.54 Å
C ×4 at 0.1303 0.9897 0.3955; neighbours 2 O at 1.25 Å, 1 C at 1.55 Å
C ×4 at 0.0815 0.0191 0.3070; neighbours 2 O at 1.24–1.27 Å, 1 C at 1.55 Å
C ×4 at 0.0556 0.4387 0.3853; neighbours 2 O at 1.25 Å, 1 C at 1.54 Å
C ×4 at 0.1864 0.5471 0.3685; neighbours 2 O at 1.25 Å, 1 C at 1.54 Å
O ×4 at 0.5671 0.1099 0.4281; neighbours 1 C at 1.24 Å, 1 Nd at 2.42 Å
O ×4 at 0.4773 0.0307 0.2817; neighbours 1 C at 1.25 Å, 1 Nd at 2.55 Å
O ×4 at 0.2496 0.0502 0.4224; neighbours 1 C at 1.25 Å, 1 Nd at 2.38 Å
O ×4 at 0.1563 0.1155 0.2701; neighbours 1 C at 1.27 Å, 2 Nd at 2.54–2.64 Å
O ×4 at 0.0973 0.3122 0.3917; neighbours 1 C at 1.25 Å, 1 Nd at 2.50 Å
O ×4 at 0.3236 0.5014 0.3653; neighbours 1 C at 1.25 Å, 1 Nd at 2.45 Å
O ×4 at 0.4078 0.3257 0.4948; neighbours 2 H at 0.97 Å, 1 Nd at 2.42 Å
O ×4 at 0.6377 0.3391 0.3257; neighbours 2 H at 0.97 Å, 1 Nd at 2.50 Å
O ×4 at 0.7417 0.9365 0.4323; neighbours 1 C at 1.25 Å, 1 Nd at 2.43 Å
O ×4 at 0.6466 0.8497 0.2840; neighbours 1 C at 1.27 Å, 2 Nd at 2.53–2.56 Å
O ×4 at 0.3836 0.1283 0.0988; neighbours 2 H at 0.97 Å, 1 Nd at 2.48 Å
O ×4 at 0.1312 0.1898 0.9880; neighbours 2 H at 0.97 Å, 1 Nd at 2.47 Å
O ×4 at 0.0489 0.9043 0.4343; neighbours 1 C at 1.25 Å, 1 Nd at 2.47 Å
O ×4 at 0.9740 0.9442 0.2804; neighbours 1 C at 1.24 Å, 1 Nd at 2.56 Å
O ×4 at 0.9197 0.4857 0.3923; neighbours 1 C at 1.25 Å, 1 Nd at 2.47 Å
O ×4 at 0.1467 0.6738 0.3612; neighbours 1 C at 1.25 Å, 1 Nd at 2.45 Å
Volume 167.4 Å³ per formula unit, formation energy -26.69 eV per formula unit

---

### Li2HfN2
Space group P-3m1 (No. 164), 5 atoms in the conventional cell
Cell: a = 3.243 Å, c = 5.412 Å
Li ×2 at 0.6667 0.3333 0.3843; neighbours 4 N at 2.07–2.13 Å
Hf ×1 at 0.0000 0.0000 0.0000; neighbours 6 N at 2.22 Å
N ×2 at 0.6667 0.3333 0.7782; neighbours 4 Li at 2.07–2.13 Å, 3 Hf at 2.22 Å
Volume 49.3 Å³ per formula unit, formation energy -6.49 eV per formula unit